# Crystal structures (calculated, machine-learned potential, ±0.05 eV/atom)

### CoY2Te2S2O14
Space group P-1 (No. 2), 21 atoms in the conventional cell
Cell: a = 5.217 Å, b = 7.760 Å, c = 8.030 Å, α = 64.13 °, β = 73.03 °, γ = 85.37 °
Y ×2 at 0.4239 0.2489 0.9830; neighbours 8 O at 2.25–2.51 Å
Co ×1 at 0.5000 0.5000 0.5000; neighbours 6 O at 2.04–2.10 Å
Te ×2 at 0.9879 0.2259 0.6614; neighbours 3 O at 1.87–1.89 Å
S ×2 at 0.7410 0.2535 0.2511; neighbours 4 O at 1.46–1.49 Å
O ×2 at 0.7521 0.0587 0.8950; neighbours 1 Te at 1.87 Å, 2 Y at 2.30–2.32 Å
O ×2 at 0.7538 0.4231 0.6683; neighbours 1 Te at 1.89 Å, 1 Co at 2.04 Å, 1 Y at 2.46 Å
O ×2 at 0.0313 0.2345 0.2172; neighbours 1 S at 1.47 Å, 1 Y at 2.31 Å
O ×2 at 0.6296 0.2698 0.4328; neighbours 1 S at 1.46 Å, 1 Co at 2.09 Å
O ×2 at 0.2247 0.3066 0.7518; neighbours 1 Te at 1.87 Å, 1 Co at 2.10 Å, 1 Y at 2.25 Å
O ×2 at 0.6136 0.0902 0.2533; neighbours 1 S at 1.47 Å, 1 Y at 2.44 Å
O ×2 at 0.6792 0.4238 0.0882; neighbours 1 S at 1.49 Å, 2 Y at 2.40–2.51 Å
Volume 279.4 Å³ per formula unit, formation energy -2.148 eV/atom

---

### NaZnH3O3
Space group P4_2bc (No. 106), 64 atoms in the conventional cell
Cell: a = 10.743 Å, c = 5.276 Å
Na ×8 at 0.6197 0.5920 0.4587; neighbours 6 O at 2.33–2.83 Å
Zn ×8 at 0.9439 0.6927 0.4882; neighbours 4 O at 1.94–1.99 Å
H ×8 at 0.3568 0.0164 0.4119; neighbours 1 O at 0.98 Å
H ×8 at 0.8105 0.8640 0.4287; neighbours 1 O at 0.97 Å
H ×8 at 0.1403 0.6790 0.2424; neighbours 1 O at 0.97 Å
O ×8 at 0.3301 0.9330 0.3624; neighbours 1 H at 0.98 Å, 2 Zn at 1.94–1.99 Å, 1 Na at 2.33 Å
O ×8 at 0.9005 0.8673 0.4235; neighbours 1 H at 0.97 Å, 1 Zn at 1.96 Å, 4 Na at 2.40–2.83 Å
O ×8 at 0.1220 0.6852 0.4222; neighbours 1 H at 0.97 Å, 1 Zn at 1.95 Å, 1 Na at 2.40 Å
Volume 76.1 Å³ per formula unit, formation energy -1.473 eV/atom

---

### MgCuPtO2
Space group P-1 (No. 2), 5 atoms in the conventional cell
Cell: a = 2.899 Å, b = 5.127 Å, c = 5.354 Å, α = 73.64 °, β = 89.85 °, γ = 89.23 °
Mg ×1 at 0.5000 0.0000 0.5000; neighbours 4 O at 1.97 Å
Cu ×1 at 0.0000 0.5000 0.0000; neighbours 2 O at 1.82 Å
Pt ×1 at 0.0000 0.0000 0.0000; neighbours 2 O at 2.02 Å
O ×2 at 0.9963 0.1984 0.2775; neighbours 1 Cu at 1.82 Å, 2 Mg at 1.97 Å, 1 Pt at 2.02 Å
Volume 76.3 Å³ per formula unit, formation energy -1.157 eV/atom

---

### Ba3TiMoO8
Space group R3m (No. 160), 39 atoms in the conventional cell
Cell: a = 5.894 Å, c = 21.334 Å
Ba ×3 at 0.6667 0.3333 0.3237; neighbours 12 O at 2.62–3.44 Å
Ba ×3 at 0.6667 0.3333 0.1353; neighbours 10 O at 2.61–3.04 Å
Ba ×3 at 0.0000 0.0000 0.2053; neighbours 10 O at 2.57–3.00 Å
Ti ×3 at 0.3333 0.6667 0.2615; neighbours 4 O at 1.81 Å
Mo ×3 at 0.3333 0.6667 0.0743; neighbours 4 O at 1.75–1.77 Å
O ×9 at 0.0020 0.5010 0.2305; neighbours 1 Ti at 1.82 Å, 4 Ba at 2.62–3.00 Å
O ×9 at 0.6616 0.8308 0.1010; neighbours 1 Mo at 1.77 Å, 4 Ba at 2.82–3.04 Å
O ×3 at 0.6667 0.3333 0.0130; neighbours 1 Ti at 1.81 Å, 4 Ba at 2.61–3.44 Å
O ×3 at 0.0000 0.0000 0.3256; neighbours 1 Mo at 1.75 Å, 4 Ba at 2.57–3.40 Å
Volume 213.9 Å³ per formula unit, formation energy -3.016 eV/atom
Same arrangement of atoms: K3MoReO8, K3MnCrO8